Crystal structure (computed, machine-learned potential, ±0.7 kcal/mol per atom)

### ZnBiMoO5
Space group P2_1/c (No. 14), 32 atoms in the conventional cell
Cell: a = 5.305 Å, b = 11.876 Å, c = 8.197 Å, β = 114.49 °
Zn ×4; neighbours 6 O at 2.01–2.22 Å
Bi ×4; neighbours 6 O at 2.19–2.67 Å
Mo ×4; neighbours 4 O at 1.77–1.89 Å
O ×4; neighbours 1 Mo at 1.80 Å, 1 Zn at 2.21 Å, 1 Bi at 2.51 Å
O ×4; neighbours 1 Mo at 1.77 Å, 1 Zn at 2.15 Å, 1 Bi at 2.67 Å
O ×4; neighbours 1 Mo at 1.84 Å, 1 Zn at 2.01 Å, 1 Bi at 2.53 Å
O ×4; neighbours 2 Zn at 2.04–2.22 Å, 2 Bi at 2.19 Å
O ×4; neighbours 1 Mo at 1.89 Å, 1 Zn at 2.05 Å, 1 Bi at 2.21 Å
Volume 117.5 Å³ per formula unit, formation energy −294 kcal/mol

* * *

Crystal structures (±5 kJ/mol per atom)

SrMg14Mo
Space group P-6m2 (No. 187), 16 atoms in the conventional cell
Cell: a = 6.476 Å, c = 10.263 Å
Sr ×1 at 0.0000 0.0000 0.0000
Mg ×3 at 0.0160 0.5080 0.0000
Mg ×3 at 0.9910 0.4955 0.5000
Mg ×6 at 0.1630 0.8370 0.2737
Mg ×2 at 0.6667 0.3333 0.2352
Mo ×1 at 0.0000 0.0000 0.5000
Volume 372.8 Å³ per formula unit, formation energy 262 kJ/mol
Same arrangement of atoms: Mg14LaMn, NaMg14Ga, BaMg14Mn, NaMg14Ti

Li5Mn4P8O28
Space group P1 (No. 1), 90 atoms in the conventional cell
Cell: a = 9.606 Å, b = 9.660 Å, c = 10.926 Å, α = 77.24 °, β = 89.88 °, γ = 89.30 °
Li: neighbours 4 to 5 O at 1.77–2.28 Å
Mn: neighbours 5 to 6 O at 1.85–2.54 Å
P: neighbours 4 O at 1.46–1.60 Å
O: neighbours 1 to 2 P at 1.46–1.60 Å, 0 to 2 Li at 1.77–2.28 Å, 0 to 2 Mn at 1.85–2.54 Å
Volume 494.4 Å³ per formula unit, formation energy -10672 kJ/mol